# Polymorphs of SrSmEuNbO6 (computed, ±1.5 kcal/mol)

1) P-1, 142.5 Å³ per formula unit, energy above the lowest 0.0 kcal/mol; a = 5.808 Å, b = 5.935 Å, c = 8.270 Å, α = 90.0 °, β = 90.3 °, γ = 90.0 °
   Sr: 8 O at 2.49–2.96 Å
   Sm: 6 O at 2.29–2.30 Å
   Eu: 8 O at 2.48–2.96 Å
   Nb: 6 O at 1.99–2.00 Å
   O: 1 Nb at 1.99–2.00 Å, 1 Sm at 2.29–2.30 Å, 1 to 2 Eu at 2.48–2.96 Å, 1 to 2 Sr at 2.49–2.96 Å
2) P222, 144.6 Å³ per formula unit, energy above the lowest 8.1 kcal/mol; a = 8.331 Å, b = 8.331 Å, c = 8.334 Å
   Sr: 8 O at 2.50–3.03 Å
   Sm: 6 O at 2.27 Å
   Eu: 8 to 12 O at 2.50–3.03 Å
   Nb: 6 O at 1.99 Å
   O: 1 Nb at 1.99 Å, 1 Sm at 2.27 Å, 0 to 2 Sr at 2.50–3.03 Å, 1 to 3 Eu at 2.50–3.03 Å
3) F-43m, 148.4 Å³ per formula unit, energy above the lowest 24.0 kcal/mol; a = 8.405 Å
   Sr: 12 O at 2.97 Å
   Sm: 6 O at 2.23 Å
   Eu: 12 O at 2.97 Å
   Nb: 6 O at 1.97 Å
   O: 1 Nb at 1.97 Å, 1 Sm at 2.23 Å, 2 Sr at 2.97 Å, 2 Eu at 2.97 Å


# Polymorphs of SrSn2Cl6O5 (±2 kcal/mol)

a) P1, 333.9 Å³ per formula unit, energy above the lowest 0.0 kcal/mol
   Sr: 3 to 4 O at 2.42–3.35 Å, 5 Cl at 3.01–3.68 Å
   Sn: 2 O at 1.98–2.04 Å, 3 Cl at 2.28–2.43 Å
   Cl: 1 Sn at 2.28–2.43 Å, 0 to 1 Sr at 3.01–3.68 Å
   O: 0 to 2 Sn at 1.98–2.04 Å, 0 to 1 Sr at 2.42–3.35 Å, 0 to 1 O at 1.21 Å

b) P1, 391.2 Å³ per formula unit, energy above the lowest 87.9 kcal/mol
   Sr: 7 O at 2.28–3.23 Å, 2 Cl at 3.17 Å
   Sn: 1 O at 1.86 Å, 3 Cl at 2.30–2.37 Å
   Cl: 1 Sn at 2.30–2.37 Å, 0 to 1 Sr at 3.17 Å
   O: 0 to 1 Sn at 1.86 Å, 1 to 2 Sr at 2.28–3.23 Å, 0 to 1 O at 1.21 Å


# Polymorphs of SrTa2O7 (±6 kJ/mol)

1) P4/mmm, 141.3 Å³ per formula unit, relative energy 21.0 kJ/mol; a = 3.931 Å, c = 9.143 Å
   Sr (0.000, 0.000, 0.000): 12 O at 2.67–2.78 Å
   Ta (0.500, 0.500, 0.778): 6 O at 1.87–2.03 Å
   O (0.500, 0.000, 0.802): 2 Ta at 1.98 Å, 2 Sr at 2.67 Å
   O (0.500, 0.500, 0.573): 1 O at 1.33 Å, 1 Ta at 1.87 Å
   O (0.500, 0.500, 0.000): 2 Ta at 2.03 Å, 4 Sr at 2.78 Å

2) C2/m, 131.4 Å³ per formula unit, relative energy 0.0 kJ/mol; a = 5.570 Å, b = 5.540 Å, c = 8.653 Å, β = 100.3 °
   Sr (0.500, 0.500, 0.500): 12 O at 2.68–2.78 Å
   Ta (0.082, 0.500, 0.741): 7 O at 1.93–2.91 Å
   O (0.186, 0.250, 0.283): 2 Ta at 1.93–2.02 Å, 2 Sr at 2.68–2.71 Å
   O (0.107, 0.500, 0.967): 1 O at 1.42 Å, 2 Ta at 1.93–2.91 Å
   O (0.000, 0.500, 0.500): 2 Ta at 2.05 Å, 4 Sr at 2.77 Å


# Polymorphs of SrTaNO2 (±0.8 kcal/mol)

1) Pmc2_1, 65.6 Å³ per formula unit, relative energy 0.0 kcal/mol; a = 3.967 Å, b = 5.746 Å, c = 5.752 Å
   Sr: 8 O at 2.60–3.07 Å, 4 N at 2.85–2.89 Å
   Ta: 2 N at 1.88–2.08 Å, 4 O at 1.99–2.23 Å
   N: 2 Ta at 1.88–2.08 Å, 4 Sr at 2.85–2.89 Å
   O: 2 Ta at 1.99–2.23 Å, 4 Sr at 2.60–3.07 Å
2) Pm, 65.4 Å³ per formula unit, relative energy 1.3 kcal/mol; a = 5.735 Å, b = 3.969 Å, c = 9.062 Å, β = 108.0 °
   Sr: 6 to 10 O at 2.67–3.09 Å, 2 to 6 N at 2.74–2.99 Å
   Ta: 1 to 3 N at 1.89–2.11 Å, 3 to 5 O at 1.97–2.19 Å
   N: 2 Ta at 1.89–2.11 Å, 4 Sr at 2.74–2.99 Å
   O: 2 Ta at 1.97–2.19 Å, 4 Sr at 2.67–3.09 Å
3) Cm, 65.6 Å³ per formula unit, relative energy 1.9 kcal/mol; a = 11.455 Å, b = 7.976 Å, c = 5.744 Å, β = 90.1 °
   Sr: 4 N at 2.70–3.05 Å, 8 O at 2.65–3.11 Å
   Ta: 2 N at 1.86–2.18 Å, 4 O at 1.94–2.24 Å
   N: 2 Ta at 1.86–2.18 Å, 4 Sr at 2.70–3.05 Å
   O: 2 Ta at 1.94–2.24 Å, 4 Sr at 2.65–3.11 Å
4) I4cm, 65.2 Å³ per formula unit, relative energy 2.6 kcal/mol; a = 5.563 Å, c = 8.424 Å
   Sr: 8 O at 2.54–3.24 Å, 4 N at 2.78 Å
   Ta: 2 N at 1.87–2.34 Å, 4 O at 2.02 Å
   N: 2 Ta at 1.87–2.34 Å, 4 Sr at 2.78 Å
   O: 2 Ta at 2.02 Å, 4 Sr at 2.54–3.24 Å
5) P4mm, 66.6 Å³ per formula unit, relative energy 4.2 kcal/mol; a = 3.966 Å, c = 4.237 Å
   Sr: 8 O at 2.69–3.13 Å, 4 N at 2.82 Å
   Ta: 2 N at 1.85–2.38 Å, 4 O at 2.00 Å
   N: 2 Ta at 1.85–2.38 Å, 4 Sr at 2.82 Å
   O: 2 Ta at 2.00 Å, 4 Sr at 2.69–3.13 Å
6) Cc, 65.0 Å³ per formula unit, relative energy 0.1 kcal/mol; a = 7.918 Å, b = 8.153 Å, c = 8.053 Å, β = 90.2 °
   Sr: 8 O at 2.55–3.18 Å, 4 N at 2.63–3.07 Å
   Ta: 2 N at 1.88–2.06 Å, 4 O at 1.99–2.22 Å
   N: 2 Ta at 1.88–2.06 Å, 4 Sr at 2.63–3.07 Å
   O: 2 Ta at 1.99–2.22 Å, 4 Sr at 2.55–3.18 Å
7) P2_1, 64.9 Å³ per formula unit, relative energy 0.4 kcal/mol; a = 5.710 Å, b = 7.934 Å, c = 5.732 Å, β = 90.7 °
   Sr: 8 O at 2.56–3.17 Å, 4 N at 2.69–3.00 Å
   Ta: 2 N at 1.90–2.04 Å, 4 O at 1.98–2.19 Å
   N: 2 Ta at 1.90–2.04 Å, 4 Sr at 2.69–3.00 Å
   O: 2 Ta at 1.98–2.19 Å, 4 Sr at 2.56–3.17 Å
8) C2, 64.8 Å³ per formula unit, relative energy 0.1 kcal/mol; a = 7.912 Å, b = 8.176 Å, c = 8.016 Å, β = 90.0 °
   Sr: 6 to 10 O at 2.54–3.21 Å, 2 to 6 N at 2.66–3.05 Å
   Ta: 2 N at 1.89–2.07 Å, 4 O at 2.00–2.22 Å
   N: 2 Ta at 1.89–2.07 Å, 4 Sr at 2.66–3.05 Å
   O: 2 Ta at 2.00–2.22 Å, 4 Sr at 2.54–3.21 Å


# Polymorphs of SrTcN3 (±7 meV/atom)

a) Cmcm, 73.7 Å³ per formula unit, relative energy 72 meV/atom
   Sr: 10 N at 2.62–3.04 Å
   Tc: 4 N at 1.87–1.93 Å
   N: 1 N at 1.27 Å, 1 Tc at 1.93 Å, 3 Sr at 2.62–3.04 Å
   N: 2 Tc at 1.87 Å, 4 Sr at 2.97 Å
b) C2/m, 74.1 Å³ per formula unit, relative energy 5 meV/atom
   Sr: 8 N at 2.55–3.34 Å
   Tc: 5 N at 1.74–2.05 Å
   N: 3 Tc at 2.00–2.05 Å, 1 Sr at 2.59 Å
   N: 1 N at 1.28 Å, 1 Tc at 1.98 Å, 4 Sr at 2.62–3.34 Å
   N: 1 Tc at 1.74 Å, 3 Sr at 2.55–2.74 Å
c) C2/c, 81.5 Å³ per formula unit, relative energy 0 meV/atom
   Sr: 8 N at 2.64–2.85 Å
   Sr: 6 N at 2.50–2.60 Å
   Tc: 4 N at 1.71–1.91 Å
   N: 2 Tc at 1.90 Å, 2 Sr at 2.83–2.85 Å
   N: 1 Tc at 1.74 Å, 3 Sr at 2.53–2.75 Å
   N: 1 Tc at 1.71 Å, 2 Sr at 2.50–2.64 Å


# Polymorphs of SrTcO3 (±0.8 kcal/mol)

A) Pm-3m, 61.3 Å³ per formula unit, relative energy 1.8 kcal/mol
   Sr: 12 O at 2.79 Å
   Tc: 6 O at 1.97 Å
   O: 2 Tc at 1.97 Å, 4 Sr at 2.79 Å

B) Pnma, 61.2 Å³ per formula unit, relative energy 0.0 kcal/mol
   Sr: 12 O at 2.51–3.16 Å
   Tc: 6 O at 1.99 Å
   O: 2 Tc at 1.99 Å, 4 Sr at 2.51–3.09 Å
   O: 2 Tc at 1.99 Å, 4 Sr at 2.53–3.16 Å

C) Imma, 61.2 Å³ per formula unit, relative energy 0.2 kcal/mol
   Sr: 12 O at 2.49–3.13 Å
   Tc: 6 O at 1.99 Å
   O: 2 Tc at 1.99 Å, 4 Sr at 2.49–3.13 Å
   O: 2 Tc at 1.99 Å, 4 Sr at 2.60–2.98 Å